## Relaxed crystal structures (computed, machine-learned potential, ±0.03 eV per atom)

### V5S8
Space group C2/m (No. 12), 26 atoms in the conventional cell
Cell: a = 11.294 Å, b = 6.598 Å, c = 7.867 Å, β = 134.12 °
V ×2; neighbours 6 S at 2.39 Å
V ×4; neighbours 6 S at 2.30–2.46 Å, 1 V at 2.75 Å
V ×4; neighbours 6 S at 2.30–2.43 Å
S ×4; neighbours 4 V at 2.41–2.46 Å
S ×4; neighbours 3 V at 2.30 Å
S ×8; neighbours 4 V at 2.35–2.43 Å
Volume 210.4 Å³ per formula unit, formation energy -14.11 eV per formula unit

### VS2
Space group I-42d (No. 122), 12 atoms in the conventional cell
Cell: a = 5.172 Å, c = 9.865 Å
V ×4; neighbours 4 S at 2.21 Å
S ×8; neighbours 2 V at 2.21 Å
Volume 66.0 Å³ per formula unit, formation energy -1.79 eV per formula unit

### VS2
Space group P-3m1 (No. 164), 3 atoms in the conventional cell
Cell: a = 3.178 Å, c = 5.737 Å
V ×1; neighbours 6 S at 2.35 Å
S ×2; neighbours 3 V at 2.35 Å
Volume 50.2 Å³ per formula unit, formation energy -2.84 eV per formula unit

### V7S8
Space group P3_1 (No. 144), 45 atoms in the conventional cell
Cell: a = 6.615 Å, c = 17.413 Å
V ×3; neighbours 6 S at 2.32–2.54 Å
V ×3; neighbours 6 S at 2.33–2.61 Å, 1 V at 2.75 Å
V ×3; neighbours 6 S at 2.27–2.52 Å, 1 V at 2.76 Å
V ×3; neighbours 6 S at 2.37–2.55 Å, 1 V at 2.85 Å
V ×3; neighbours 6 S at 2.31–2.59 Å
V ×3; neighbours 6 S at 2.36–2.56 Å, 1 V at 2.85 Å
V ×3; neighbours 6 S at 2.31–2.56 Å, 2 V at 2.75 Å
S ×3; neighbours 6 V at 2.54–2.61 Å
S ×3; neighbours 5 V at 2.27–2.36 Å
S ×3; neighbours 5 V at 2.31–2.42 Å
S ×3; neighbours 5 V at 2.34–2.44 Å
S ×3; neighbours 5 V at 2.42–2.46 Å
S ×3; neighbours 6 V at 2.37–2.52 Å
S ×3; neighbours 5 V at 2.34–2.48 Å
S ×3; neighbours 5 V at 2.37–2.49 Å
Volume 220.0 Å³ per formula unit, formation energy -16.99 eV per formula unit

### ZnV4S8
Space group F-43m (No. 216), 52 atoms in the conventional cell
Cell: a = 9.595 Å
V ×16; neighbours 6 S at 2.29–2.48 Å
Zn ×4; neighbours 4 S at 2.28 Å
S ×16; neighbours 3 V at 2.29 Å
S ×16; neighbours 1 Zn at 2.28 Å, 3 V at 2.48 Å
Volume 220.8 Å³ per formula unit, formation energy -13.37 eV per formula unit

### ZnV2S4
Space group Fd-3m (No. 227), 56 atoms in the conventional cell
Cell: a = 10.039 Å
V ×16; neighbours 6 S at 2.43 Å
Zn ×8; neighbours 4 S at 2.31 Å
S ×32; neighbours 1 Zn at 2.31 Å, 3 V at 2.43 Å
Volume 126.4 Å³ per formula unit, formation energy -7.33 eV per formula unit

### WS2
Space group P6_3/mmc (No. 194), 6 atoms in the conventional cell
Cell: a = 3.151 Å, c = 12.319 Å
W ×2; neighbours 6 S at 2.40 Å
S ×4; neighbours 3 W at 2.40 Å
Volume 53.0 Å³ per formula unit, formation energy -2.69 eV per formula unit

### WS2
Space group P-3m1 (No. 164), 12 atoms in the conventional cell
Cell: a = 3.150 Å, c = 33.723 Å
W ×2; neighbours 6 S at 2.40 Å
W ×2; neighbours 6 S at 2.40 Å
S ×2; neighbours 3 W at 2.40 Å
S ×2; neighbours 3 W at 2.40 Å
S ×2; neighbours 3 W at 2.40 Å
S ×2; neighbours 3 W at 2.40 Å
Volume 72.5 Å³ per formula unit, formation energy -2.63 eV per formula unit